Crystal structure (calculated, from a machine-learned potential, ±0.05 eV per atom)

Sm2RhPd
Space group Fm-3m (No. 225), 16 atoms in the conventional cell
Cell: a = 6.959 Å
Sm ×8 at 0.7500 0.7500 0.7500; neighbours 4 Rh at 3.01 Å, 4 Pd at 3.01 Å, 18 Sm at 3.48–4.92 Å
Pd ×4 at 0.0000 0.0000 0.0000; neighbours 8 Sm at 3.01 Å, 6 Rh at 3.48 Å
Rh ×4 at 0.0000 0.0000 0.5000; neighbours 8 Sm at 3.01 Å, 6 Pd at 3.48 Å
Volume 84.3 Å³ per formula unit, formation energy -3.17 eV per formula unit